# Mixtures of solids and their lowest-energy products at 0 K (calculated)

WF6 + ZnF2: no products of lower energy found

3 MnS + 2 U -> 3 Mn + U2S3
Formation energies (kcal/mol): MnS -52; U 0; Mn 0; U2S3 -222.
ΔE = 3×(0) + 1×(-222) − 3×(-52) − 2×(0) = -66 ± 16 kcal/mol

Al2O3 + IrO2: no products of lower energy found

EuTe + Li: no products of lower energy found

* * *

WF6 + NiF2: no products of lower energy found
3 SiI4 + 7 Ir → 4 IrI3 + 3 IrSi   -28 ± 40 kJ/mol
3 OsS2 + 4 Cr → 3 Os + 2 Cr2S3   -468 ± 40 kJ/mol
Ce2S3 + MoS2: no products of lower energy found

* * *

# Relaxed crystal structures (±0.05 eV per atom)

### WOF4
Space group C2/c (No. 15), 96 atoms in the conventional cell
Cell: a = 18.562 Å, b = 5.572 Å, c = 14.705 Å, β = 113.88 °
W ×8 at 0.1085 0.5748 0.1812; neighbours 1 O at 1.67 Å, 5 F at 1.83–2.29 Å
W ×8 at 0.3638 0.4234 0.6099; neighbours 1 O at 1.67 Å, 5 F at 1.83–2.28 Å
O ×8 at 0.1255 0.3608 0.1131; neighbours 1 W at 1.67 Å
O ×8 at 0.3234 0.6320 0.5227; neighbours 1 W at 1.67 Å
F ×8 at 0.1252 0.8428 0.1205; neighbours 1 W at 1.83 Å
F ×8 at 0.2114 0.1033 0.3384; neighbours 1 W at 1.85 Å
F ×8 at 0.2048 0.6004 0.2871; neighbours 1 W at 1.84 Å
F ×8 at 0.3290 0.1505 0.5355; neighbours 1 W at 1.83 Å
F ×8 at 0.4162 0.1366 0.7291; neighbours 2 W at 1.96–2.28 Å
F ×8 at 0.4147 0.6379 0.7227; neighbours 2 W at 1.95–2.29 Å
F ×8 at 0.4994 0.8931 0.8819; neighbours 1 W at 1.84 Å
F ×8 at 0.5371 0.3941 0.8888; neighbours 1 W at 1.84 Å
Volume 86.9 Å³ per formula unit, formation energy -15.57 eV per formula unit

### V12O29
Space group C2/m (No. 12), 82 atoms in the conventional cell
Cell: a = 27.708 Å, b = 3.603 Å, c = 10.067 Å, β = 101.55 °
V ×4 at 0.0617 0.0000 0.0944; neighbours 6 O at 1.59–2.31 Å
V ×4 at 0.1493 0.0000 0.3477; neighbours 6 O at 1.57–2.59 Å
V ×4 at 0.1777 0.0000 0.0262; neighbours 6 O at 1.64–2.28 Å
V ×4 at 0.3052 0.0000 0.2123; neighbours 6 O at 1.58–2.31 Å
V ×4 at 0.3934 0.0000 0.4640; neighbours 6 O at 1.56–2.63 Å
V ×4 at 0.4156 0.0000 0.1372; neighbours 6 O at 1.57–2.36 Å
O ×4 at 0.0984 0.0000 0.9072; neighbours 4 V at 1.88–2.31 Å
O ×4 at 0.0557 0.0000 0.2480; neighbours 2 V at 1.59–2.59 Å
O ×4 at 0.1242 0.0000 0.5210; neighbours 3 V at 1.88–2.00 Å
O ×4 at 0.1386 0.0000 0.1647; neighbours 3 V at 1.81–2.10 Å
O ×4 at 0.1931 0.0000 0.8409; neighbours 3 V at 1.88–1.99 Å
O ×4 at 0.2068 0.0000 0.3912; neighbours 1 V at 1.57 Å
O ×4 at 0.2336 0.0000 0.1190; neighbours 2 V at 1.64–2.02 Å
O ×4 at 0.2982 0.0000 0.3645; neighbours 2 V at 1.58–2.63 Å
O ×4 at 0.3693 0.0000 0.6329; neighbours 3 V at 1.90–1.95 Å
O ×4 at 0.3338 0.0000 0.0125; neighbours 4 V at 1.86–2.36 Å
O ×4 at 0.3782 0.0000 0.2746; neighbours 3 V at 1.87–1.99 Å
O ×4 at 0.4290 0.0000 0.9507; neighbours 3 V at 1.89–1.99 Å
O ×4 at 0.4510 0.0000 0.4997; neighbours 1 V at 1.56 Å
O ×4 at 0.4693 0.0000 0.2247; neighbours 1 V at 1.57 Å
O ×2 at 0.0000 0.0000 0.0000; neighbours 2 V at 1.78 Å
Volume 492.3 Å³ per formula unit, formation energy -96.24 eV per formula unit

### CaMnFeO5
Space group P2_1 (No. 4), 32 atoms in the conventional cell
Cell: a = 5.306 Å, b = 5.544 Å, c = 13.589 Å, β = 90.09 °
Ca ×2 at 0.7432 0.9499 0.5961; neighbours 8 O at 2.29–2.81 Å
Ca ×2 at 0.2412 0.5525 0.9031; neighbours 8 O at 2.30–2.84 Å
Mn ×2 at 0.7536 0.4575 0.5067; neighbours 6 O at 1.79–2.12 Å
Mn ×2 at 0.2522 0.0511 0.9985; neighbours 6 O at 1.79–2.12 Å
Fe ×2 at 0.8073 0.5777 0.2522; neighbours 4 O at 1.73–1.80 Å
Fe ×2 at 0.3052 0.9081 0.2460; neighbours 4 O at 1.80–1.85 Å
O ×2 at 0.5036 0.2435 0.5186; neighbours 2 Mn at 1.79–2.12 Å, 2 Ca at 2.32–2.33 Å
O ×2 at 0.0007 0.2605 0.9803; neighbours 2 Mn at 1.79–2.12 Å, 2 Ca at 2.31–2.34 Å
O ×2 at 0.9991 0.7401 0.4823; neighbours 2 Mn at 1.79–2.06 Å, 2 Ca at 2.36 Å
O ×2 at 0.4997 0.7663 0.0169; neighbours 2 Mn at 1.79–2.07 Å, 2 Ca at 2.36–2.38 Å
O ×2 at 0.7362 0.4382 0.3641; neighbours 1 Fe at 1.75 Å, 1 Mn at 1.94 Å, 2 Ca at 2.60–2.81 Å
O ×2 at 0.2329 0.0728 0.1351; neighbours 1 Fe at 1.80 Å, 1 Mn at 1.86 Å, 2 Ca at 2.57–2.84 Å
O ×2 at 0.7586 0.5496 0.6378; neighbours 1 Fe at 1.80 Å, 1 Mn at 1.85 Å, 1 Ca at 2.29 Å
O ×2 at 0.2577 0.9555 0.8622; neighbours 1 Fe at 1.73 Å, 1 Mn at 1.93 Å, 1 Ca at 2.30 Å
O ×2 at 0.6498 0.8593 0.2433; neighbours 2 Fe at 1.77–1.85 Å, 1 Ca at 2.33 Å
O ×2 at 0.1431 0.6173 0.2547; neighbours 2 Fe at 1.80–1.83 Å, 1 Ca at 2.31 Å
Volume 99.9 Å³ per formula unit, formation energy -14.92 eV per formula unit

### TmMn6Ga2Sn4
Space group P6/mmm (No. 191), 13 atoms in the conventional cell
Cell: a = 5.373 Å, c = 8.779 Å
Tm ×1 at 0.0000 0.0000 0.0000; neighbours 2 Sn at 2.93 Å, 6 Ga at 3.10 Å, 12 Mn at 3.40 Å
Mn ×6 at 0.0000 0.5000 0.7634; neighbours 2 Ga at 2.59 Å, 4 Mn at 2.69 Å, 4 Sn at 2.78–2.82 Å, 2 Tm at 3.40 Å
Ga ×2 at 0.3333 0.6667 0.0000; neighbours 6 Mn at 2.59 Å, 3 Tm at 3.10 Å
Sn ×2 at 0.0000 0.0000 0.6658; neighbours 6 Mn at 2.82 Å, 7 Sn at 2.91–3.43 Å, 1 Tm at 2.93 Å
Sn ×2 at 0.6667 0.3333 0.5000; neighbours 6 Mn at 2.78 Å, 9 Sn at 3.10–3.43 Å
Volume 219.5 Å³ per formula unit, formation energy -3.43 eV per formula unit